## Crystal structures (computed, from a machine-learned potential, ±5 kJ/mol per atom)

Na7Ca2Mg2P3S3O24
Space group P1 (No. 1), 123 atoms in the conventional cell
Cell: a = 8.988 Å, b = 8.989 Å, c = 21.802 Å, α = 89.84 °, β = 89.47 °, γ = 60.11 °
Na: neighbours 6 to 9 O at 2.16–3.04 Å
Ca: neighbours 6 to 7 O at 2.21–2.98 Å
Mg: neighbours 6 O at 1.97–2.28 Å
P: neighbours 4 O at 1.51–1.56 Å
S: neighbours 4 O at 1.45–1.49 Å
O: neighbours 0 to 1 P at 1.51–1.56 Å, 0 to 1 Mg at 1.97–2.28 Å, 0 to 3 Na at 2.16–3.04 Å, 0 to 1 S at 1.45–1.49 Å, 0 to 2 Ca at 2.21–2.98 Å
Volume 509.0 Å³ per formula unit, formation energy -9973 kJ/mol

---

SrNd2Se4
Space group I-42d (No. 122), 28 atoms in the conventional cell
Cell: a = 8.928 Å, c = 8.910 Å
Sr ×4 at 0.5000 0.5000 0.5000
Nd ×8 at 0.2500 0.6271 0.8750
Se ×16 at 0.0762 0.3274 0.9420
Volume 177.5 Å³ per formula unit, formation energy -1529 kJ/mol

---

IrPt3
Space group Pm-3m (No. 221), 4 atoms in the conventional cell
Cell: a = 3.890 Å
Ir ×1 at 0.5000 0.5000 0.5000
Pt ×3 at 0.5000 0.0000 0.0000
Volume 58.9 Å³ per formula unit, formation energy 30 kJ/mol

---

BaRuO3
Space group P6_3/mmc (No. 194), 30 atoms in the conventional cell
Cell: a = 5.691 Å, c = 13.967 Å
Ba ×4 at 0.6667 0.3333 0.9107
Ba ×2 at 0.0000 0.0000 0.2500
Ru ×4 at 0.6667 0.3333 0.3398
Ru ×2 at 0.0000 0.0000 0.0000
O ×12 at 0.6705 0.8353 0.9196
O ×6 at 0.4900 0.9799 0.7500
Volume 65.3 Å³ per formula unit, formation energy -961 kJ/mol